# Relaxed crystal structures (computed, machine-learned potential, ±0.03 eV per atom)

### Mg6BiBO8
Space group P1 (No. 1), 16 atoms in the conventional cell
Cell: a = 4.118 Å, b = 4.118 Å, c = 10.959 Å, α = 87.52 °, β = 86.95 °, γ = 89.71 °
Mg ×1 at 0.9840 0.9871 0.4853; neighbours 6 O at 2.04–2.44 Å
Mg ×1 at 0.4886 0.4912 0.4771; neighbours 6 O at 1.98–2.20 Å
Mg ×1 at 0.0229 0.5034 0.2780; neighbours 6 O at 2.03–2.19 Å
Mg ×1 at 0.9601 0.4670 0.6732; neighbours 5 O at 2.06–2.13 Å
Mg ×1 at 0.5060 0.0202 0.2780; neighbours 6 O at 2.03–2.19 Å
Mg ×1 at 0.4585 0.9675 0.6733; neighbours 5 O at 2.06–2.13 Å
Bi ×1 at 0.4353 0.4242 0.9471; neighbours 2 O at 2.34 Å
B ×1 at 0.9421 0.9356 0.1313; neighbours 3 O at 1.33–1.53 Å
O ×1 at 0.0166 0.0136 0.2622; neighbours 1 B at 1.53 Å, 5 Mg at 2.03–2.44 Å
O ×1 at 0.9587 0.9671 0.6721; neighbours 5 Mg at 2.04–2.06 Å
O ×1 at 0.5180 0.5158 0.2960; neighbours 5 Mg at 1.98–2.08 Å
O ×1 at 0.4592 0.4670 0.6780; neighbours 5 Mg at 2.06–2.20 Å
O ×1 at 0.1001 0.6686 0.0961; neighbours 1 B at 1.34 Å, 1 Mg at 2.09 Å, 1 Bi at 2.34 Å
O ×1 at 0.9884 0.4881 0.4781; neighbours 6 Mg at 2.06–2.19 Å
O ×1 at 0.6762 0.0925 0.0961; neighbours 1 B at 1.33 Å, 1 Mg at 2.09 Å, 1 Bi at 2.34 Å
O ×1 at 0.4852 0.9911 0.4781; neighbours 6 Mg at 2.06–2.19 Å
Volume 185.4 Å³ per formula unit, formation energy -41.30 eV per formula unit

---

### Mg30BiBO32
Space group P4mm (No. 99), 64 atoms in the conventional cell
Cell: a = 8.495 Å, c = 8.458 Å
Mg ×2 at 0.0000 0.5000 0.9976; neighbours 6 O at 1.93–2.17 Å
Mg ×2 at 0.0000 0.5000 0.5044; neighbours 6 O at 2.00–2.15 Å
Mg ×1 at 0.5000 0.5000 0.0013; neighbours 6 O at 2.09–2.13 Å
Mg ×1 at 0.5000 0.5000 0.5031; neighbours 6 O at 2.10 Å
Mg ×4 at 0.0000 0.2634 0.2386; neighbours 6 O at 2.00–2.31 Å
Mg ×4 at 0.0000 0.2493 0.7627; neighbours 6 O at 2.04–2.21 Å
Mg ×4 at 0.5000 0.2509 0.2502; neighbours 6 O at 2.09–2.15 Å
Mg ×4 at 0.5000 0.2494 0.7544; neighbours 6 O at 2.10–2.14 Å
Mg ×4 at 0.2482 0.2482 0.0008; neighbours 6 O at 2.11–2.14 Å
Mg ×4 at 0.2561 0.2561 0.5036; neighbours 6 O at 2.07–2.18 Å
Bi ×1 at 0.0000 0.0000 0.4780; neighbours 6 O at 2.02–2.58 Å
B ×1 at 0.0000 0.0000 0.0144; neighbours 1 O at 1.34 Å
O ×4 at 0.2728 0.0000 0.0024; neighbours 5 Mg at 1.93–2.12 Å
O ×4 at 0.2646 0.0000 0.5020; neighbours 5 Mg at 2.00–2.23 Å, 1 Bi at 2.26 Å
O ×4 at 0.2538 0.5000 0.0029; neighbours 6 Mg at 2.09–2.16 Å
O ×4 at 0.2527 0.5000 0.5016; neighbours 6 Mg at 2.07–2.15 Å
O ×4 at 0.2466 0.2466 0.2535; neighbours 6 Mg at 2.10–2.15 Å
O ×4 at 0.2489 0.2489 0.7516; neighbours 6 Mg at 2.10–2.13 Å
O ×1 at 0.0000 0.0000 0.1728; neighbours 1 B at 1.34 Å, 4 Mg at 2.31 Å, 1 Bi at 2.58 Å
O ×1 at 0.0000 0.0000 0.7168; neighbours 1 Bi at 2.02 Å, 4 Mg at 2.15 Å
O ×2 at 0.0000 0.5000 0.2547; neighbours 6 Mg at 2.01–2.17 Å
O ×2 at 0.0000 0.5000 0.7497; neighbours 6 Mg at 2.07–2.13 Å
O ×1 at 0.5000 0.5000 0.2535; neighbours 6 Mg at 2.11–2.13 Å
O ×1 at 0.5000 0.5000 0.7510; neighbours 6 Mg at 2.10–2.13 Å
Volume 610.4 Å³ per formula unit, formation energy -184.59 eV per formula unit

---

# Relaxed crystal structures (±0.05 eV/atom)

### BiBCl
Space group Cm (No. 8), 6 atoms in the conventional cell
Cell: a = 6.397 Å, b = 3.440 Å, c = 6.431 Å, β = 90.35 °
Bi ×2; neighbours 3 B at 2.43–2.48 Å, 6 Bi at 3.44–3.63 Å
B ×2; neighbours 1 Cl at 1.74 Å, 3 Bi at 2.43–2.48 Å
Cl ×2; neighbours 1 B at 1.74 Å
Volume 70.8 Å³ per formula unit, formation energy 0.105 eV/atom

---

### C5H15F6NOTe
Space group P2_1/c (No. 14), 116 atoms in the conventional cell
Cell: a = 8.601 Å, b = 6.356 Å, c = 22.678 Å, β = 93.58 °
Te ×4; neighbours 2 H at 1.65 Å, 1 F at 2.03 Å, 1 O at 2.07 Å
H ×4
H ×4; neighbours 1 F at 0.99 Å
H ×4; neighbours 1 Te at 1.65 Å
H ×4; neighbours 1 F at 0.99 Å
H ×4; neighbours 1 C at 1.09 Å
H ×4; neighbours 1 F at 0.94 Å
H ×4
H ×4; neighbours 1 Te at 1.65 Å
H ×4; neighbours 1 C at 1.09 Å
H ×4; neighbours 1 C at 1.09 Å
H ×4; neighbours 1 C at 1.09 Å
H ×4; neighbours 1 C at 1.09 Å
H ×4; neighbours 1 C at 1.09 Å
H ×4; neighbours 1 C at 1.08 Å
H ×4; neighbours 1 C at 1.11 Å
C ×4; neighbours 2 H at 1.09 Å, 1 O at 1.34 Å, 1 F at 1.46 Å
C ×4; neighbours 2 H at 1.08 Å, 1 N at 1.27 Å
C ×4; neighbours 1 F at 1.31 Å, 1 C at 1.47 Å
C ×4; neighbours 2 H at 1.09–1.11 Å, 2 C at 1.47–1.52 Å
C ×4; neighbours 2 H at 1.09 Å, 1 N at 1.46 Å, 1 C at 1.52 Å
N ×4; neighbours 2 C at 1.27–1.46 Å
O ×4; neighbours 1 C at 1.34 Å, 1 Te at 2.07 Å
F ×4; neighbours 1 Te at 2.03 Å
F ×4; neighbours 1 H at 0.94 Å
F ×4; neighbours 1 C at 1.46 Å
F ×4; neighbours 1 C at 1.31 Å
F ×4; neighbours 1 H at 0.99 Å
F ×4; neighbours 1 H at 0.99 Å
Volume 309.3 Å³ per formula unit, formation energy -0.553 eV/atom

---

### HoZn12
Space group I4/mmm (No. 139), 26 atoms in the conventional cell
Cell: a = 8.814 Å, c = 5.171 Å
Ho ×2; neighbours 20 Zn at 3.12–3.37 Å
Zn ×8; neighbours 10 Zn at 2.57–2.71 Å, 2 Ho at 3.37 Å
Zn ×8; neighbours 9 Zn at 2.58–2.86 Å, 1 Ho at 3.12 Å
Zn ×8; neighbours 10 Zn at 2.57–2.86 Å, 2 Ho at 3.21 Å
Volume 200.9 Å³ per formula unit, formation energy -0.185 eV/atom

---

# Crystal structures of Ba3BiP (±0.8 kcal/mol)

A) Cm, 225.1 Å³ per formula unit, energy above the lowest 9.6 kcal/mol; a = 8.597 Å, b = 8.545 Å, c = 6.128 Å, β = 90.8 °
   Ba (0.247, 0.247, 0.465): 2 P at 3.03–3.06 Å, 2 Bi at 3.86–3.95 Å, 8 Ba at 4.06–4.53 Å
   Ba (0.525, 0.000, 0.997): 2 P at 3.00–3.14 Å, 3 Bi at 3.94–4.31 Å, 8 Ba at 4.06–4.53 Å
   Bi (0.981, 0.000, 0.064): 7 Ba at 3.86–4.31 Å
   P (0.499, 0.000, 0.508): 6 Ba at 3.00–3.14 Å

B) P3m1, 202.7 Å³ per formula unit, energy above the lowest 0.0 kcal/mol; a = 5.559 Å, c = 7.571 Å
   Ba (0.000, 0.000, 1.000): 3 P at 3.25 Å, 2 Bi at 3.75–3.82 Å, 6 Ba at 3.84–4.17 Å
   Ba (0.667, 0.333, 0.647): 1 P at 3.20 Å, 3 Bi at 3.39 Å, 6 Ba at 4.17–4.25 Å
   Ba (0.333, 0.667, 0.278): 3 P at 3.58 Å, 3 Bi at 3.64 Å, 6 Ba at 3.84–4.25 Å
   Bi (0.000, 0.000, 0.504): 8 Ba at 3.39–3.82 Å
   P (0.667, 0.333, 0.070): 7 Ba at 3.20–3.58 Å

---

# Relaxed crystal structures (±5 kJ/mol per atom)

Ba5Bi3
Space group P6_3/mcm (No. 193), 16 atoms in the conventional cell
Cell: a = 10.138 Å, c = 7.776 Å
Ba ×4 at 0.3333 0.6667 0.0000
Ba ×6 at 0.7445 0.0000 0.2500
Bi ×6 at 0.3905 0.0000 0.2500
Volume 346.1 Å³ per formula unit, formation energy -846 kJ/mol
Same arrangement of atoms: Dy5Sn3, Lu5In3, Sm5Sn3, Ho5Si3

---

BaBi5
Space group P2/m (No. 10), 6 atoms in the conventional cell
Cell: a = 5.313 Å, b = 4.469 Å, c = 8.782 Å, β = 91.57 °
Ba ×1 at 0.0000 0.0000 0.0000
Bi ×2 at 0.9152 0.5000 0.3297
Bi ×2 at 0.5022 0.0000 0.3085
Bi ×1 at 0.5000 0.5000 0.0000
Volume 208.4 Å³ per formula unit, formation energy -202 kJ/mol

---

Ba3Bi2
Space group P-3m1 (No. 164), 5 atoms in the conventional cell
Cell: a = 5.932 Å, c = 7.367 Å
Ba ×2 at 0.6667 0.3333 0.3060
Ba ×1 at 0.0000 0.0000 0.0000
Bi ×2 at 0.6667 0.3333 0.7909
Volume 224.5 Å³ per formula unit, formation energy -538 kJ/mol
Same arrangement of atoms: Ba3Sb2

---

BaBi2Br2O5
Space group I4mm (No. 107), 20 atoms in the conventional cell
Cell: a = 3.970 Å, c = 25.629 Å
Ba ×2 at 0.0000 0.0000 0.4956
Bi ×2 at 0.0000 0.0000 0.3574
Bi ×2 at 0.0000 0.0000 0.0936
Br ×2 at 0.0000 0.0000 0.1930
Br ×2 at 0.5000 0.5000 0.2954
O ×4 at 0.5000 0.0000 0.0743
O ×4 at 0.0000 0.5000 0.4052
O ×2 at 0.0000 0.0000 0.0078
Volume 201.9 Å³ per formula unit, formation energy -919 kJ/mol

---

BaBiBrO2
Space group I4mm (No. 107), 10 atoms in the conventional cell
Cell: a = 4.034 Å, c = 13.492 Å
Ba ×2 at 0.5000 0.5000 0.6412
Bi ×2 at 0.0000 0.0000 0.8307
Br ×2 at 0.0000 0.0000 0.5070
O ×4 at 0.0000 0.5000 0.7606
Volume 109.8 Å³ per formula unit, formation energy -976 kJ/mol
Same arrangement of atoms: BaBiClO2, PbSbIO2, PbSbBrO2

---

BaBi2Br2O2
Space group P1 (No. 1), 7 atoms in the conventional cell
Cell: a = 4.261 Å, b = 4.339 Å, c = 9.918 Å, α = 80.19 °, β = 85.78 °, γ = 88.61 °
Ba ×1 at 0.2856 0.3702 0.2907
Bi ×1 at 0.5825 0.5618 0.7946
Bi ×1 at 0.9254 0.8637 0.0412
Br ×1 at 0.7651 0.8363 0.3921
Br ×1 at 0.2192 0.2395 0.6154
O ×1 at 0.6282 0.0857 0.8924
O ×1 at 0.1310 0.5798 0.8994
Volume 180.2 Å³ per formula unit, formation energy -832 kJ/mol